Crystal structures (calculated, machine-learned potential, ±0.05 eV/atom)

### NTe2O7
Space group P2_1 (No. 4), 40 atoms in the conventional cell
Cell: a = 3.943 Å, b = 8.761 Å, c = 15.105 Å, β = 97.04 °
Te ×2 at 0.4844 0.5795 0.1635; neighbours 5 O at 1.92–2.28 Å
Te ×2 at 0.0035 0.9415 0.6685; neighbours 5 O at 1.91–2.37 Å
Te ×2 at 0.4770 0.4319 0.8237; neighbours 6 O at 1.85–2.00 Å
Te ×2 at 0.9920 0.0975 0.3590; neighbours 4 O at 1.90–2.44 Å
N ×2 at 0.8176 0.7922 0.4300; neighbours 3 O at 1.23–1.30 Å
N ×2 at 0.7835 0.6730 0.9407; neighbours 3 O at 1.19–1.40 Å
O ×2 at 0.0001 0.5525 0.2043; neighbours 3 Te at 2.06–2.16 Å
O ×2 at 0.4666 0.9628 0.7224; neighbours 3 Te at 1.92–2.37 Å
O ×2 at 0.9713 0.4610 0.8124; neighbours 2 Te at 1.99 Å
O ×2 at 0.5737 0.0387 0.2865; neighbours 2 Te at 1.90–1.93 Å
O ×2 at 0.5195 0.7488 0.2451; neighbours 2 Te at 1.91 Å
O ×2 at 0.9247 0.7562 0.7289; neighbours 2 Te at 1.91–1.98 Å
O ×2 at 0.4886 0.7977 0.0814; neighbours 2 Te at 1.85–2.28 Å
O ×2 at 0.2199 0.7685 0.5933; neighbours 2 Te at 1.90–2.13 Å
O ×2 at 0.0278 0.7865 0.3755; neighbours 1 N at 1.24 Å
O ×2 at 0.4845 0.6322 0.8857; neighbours 1 N at 1.40 Å, 1 Te at 1.99 Å
O ×2 at 0.6950 0.6757 0.4591; neighbours 1 N at 1.23 Å
O ×2 at 0.8787 0.7999 0.9290; neighbours 1 N at 1.19 Å
O ×2 at 0.2745 0.4250 0.5436; neighbours 1 N at 1.30 Å, 1 Te at 2.44 Å
O ×2 at 0.1008 0.0789 0.0052; neighbours 1 N at 1.21 Å
Volume 129.5 Å³ per formula unit, formation energy -0.680 eV/atom

---

### Li5Mn2C2P2O14
Space group P2_1/m (No. 11), 50 atoms in the conventional cell
Cell: a = 8.604 Å, b = 6.311 Å, c = 9.552 Å, β = 93.99 °
Li ×2 at 0.3894 0.7500 0.4052; neighbours 5 O at 1.98–2.20 Å
Li ×4 at 0.3258 0.0098 0.1194; neighbours 4 O at 2.01–2.15 Å
Li ×4 at 0.2459 0.0001 0.6120; neighbours 6 O at 2.05–2.38 Å
Mn ×2 at 0.1340 0.2500 0.3638; neighbours 7 O at 2.05–2.62 Å
Mn ×2 at 0.1494 0.2500 0.9134; neighbours 6 O at 1.90–2.35 Å
P ×2 at 0.0845 0.7500 0.3574; neighbours 4 O at 1.52 Å
P ×2 at 0.1086 0.7500 0.8759; neighbours 4 O at 1.53–1.56 Å
C ×2 at 0.4535 0.2500 0.3747; neighbours 3 O at 1.27–1.30 Å
C ×2 at 0.4311 0.2500 0.8559; neighbours 3 O at 1.27–1.31 Å
O ×2 at 0.3998 0.2500 0.4971; neighbours 1 C at 1.29 Å, 3 Li at 1.98–2.38 Å, 1 Mn at 2.54 Å
O ×2 at 0.4365 0.7500 0.1963; neighbours 1 C at 1.27 Å, 3 Li at 2.01–2.06 Å
O ×2 at 0.4154 0.2500 0.9873; neighbours 1 C at 1.27 Å, 2 Li at 2.15 Å, 1 Mn at 2.35 Å
O ×2 at 0.3564 0.2500 0.2641; neighbours 1 C at 1.30 Å, 2 Li at 2.06 Å, 1 Mn at 2.20 Å
O ×2 at 0.3998 0.7500 0.6356; neighbours 1 C at 1.27 Å, 3 Li at 2.06–2.20 Å
O ×2 at 0.3034 0.2500 0.7728; neighbours 1 C at 1.31 Å, 1 Mn at 1.95 Å, 2 Li at 2.23 Å
O ×4 at 0.1886 0.9384 0.4036; neighbours 1 P at 1.53 Å, 1 Mn at 2.05 Å, 2 Li at 2.05–2.10 Å
O ×4 at 0.1917 0.9453 0.9403; neighbours 1 P at 1.53 Å, 1 Mn at 1.97 Å, 1 Li at 2.04 Å
O ×2 at 0.0666 0.2500 0.0925; neighbours 1 P at 1.56 Å, 2 Mn at 1.90–2.62 Å
O ×2 at 0.0551 0.7500 0.1974; neighbours 1 P at 1.53 Å, 1 Mn at 1.99 Å
O ×2 at 0.0715 0.2500 0.5767; neighbours 1 P at 1.52 Å, 1 Mn at 2.14 Å, 2 Li at 2.19 Å
O ×2 at 0.1045 0.7500 0.7156; neighbours 1 P at 1.53 Å, 1 Mn at 2.14 Å, 2 Li at 2.26 Å
Volume 258.7 Å³ per formula unit, formation energy -2.269 eV/atom

---

### BaMg6C
Space group Amm2 (No. 38), 16 atoms in the conventional cell
Cell: a = 3.442 Å, b = 8.074 Å, c = 13.725 Å
Ba ×2 at 0.0000 0.5000 0.3459; neighbours 10 Mg at 3.31–4.12 Å, 2 Ba at 3.44 Å
Mg ×4 at 0.0000 0.6710 0.1271; neighbours 2 C at 2.23 Å, 8 Mg at 2.76–3.44 Å, 1 Ba at 3.31 Å
Mg ×2 at 0.0000 0.5000 0.7868; neighbours 10 Mg at 3.25–3.44 Å, 2 Ba at 4.12 Å
Mg ×4 at 0.5000 0.6703 0.9611; neighbours 1 C at 2.41 Å, 8 Mg at 2.75–3.44 Å, 2 Ba at 3.54 Å
Mg ×2 at 0.5000 0.5000 0.5857; neighbours 10 Mg at 3.16–3.44 Å, 2 Ba at 3.71 Å
C ×2 at 0.5000 0.5000 0.1050; neighbours 6 Mg at 2.23–2.41 Å
Volume 190.7 Å³ per formula unit, formation energy 0.236 eV/atom

---

### MgV6O5F19
Space group P1 (No. 1), 31 atoms in the conventional cell
Cell: a = 5.278 Å, b = 5.316 Å, c = 14.929 Å, α = 90.40 °, β = 100.05 °, γ = 90.06 °
Mg ×1 at 0.1688 0.7500 0.8308; neighbours 4 F at 1.86–1.89 Å
V ×1 at 0.9644 0.0288 0.0310; neighbours 2 O at 1.58–2.17 Å, 4 F at 1.70–1.92 Å
V ×1 at 0.2303 0.5239 0.3366; neighbours 1 O at 1.59 Å, 5 F at 1.73–2.17 Å
V ×1 at 0.3212 0.9294 0.6279; neighbours 2 O at 1.65 Å, 4 F at 1.73–2.19 Å
V ×1 at 0.4727 0.5490 0.0401; neighbours 2 O at 1.60–2.40 Å, 4 F at 1.77–1.98 Å
V ×1 at 0.7075 0.0145 0.3345; neighbours 5 F at 1.72–1.98 Å, 1 O at 2.11 Å
V ×1 at 0.8104 0.4737 0.6300; neighbours 4 F at 1.69–1.91 Å, 2 O at 1.95–2.00 Å
O ×1 at 0.5910 0.7664 0.6345; neighbours 2 V at 1.66–1.95 Å
O ×1 at 0.0965 0.7109 0.6173; neighbours 2 V at 1.65–2.00 Å
O ×1 at 0.3054 0.7931 0.0541; neighbours 2 V at 1.60–2.17 Å
O ×1 at 0.7150 0.1936 0.0022; neighbours 2 V at 1.58–2.40 Å
O ×1 at 0.4820 0.6936 0.3481; neighbours 2 V at 1.59–2.11 Å
F ×1 at 0.7995 0.7144 0.0250; neighbours 2 V at 1.88–1.98 Å
F ×1 at 0.5565 0.2692 0.6603; neighbours 2 V at 1.84–2.19 Å
F ×1 at 0.9990 0.0331 0.1466; neighbours 1 V at 1.70 Å
F ×1 at 0.1777 0.5150 0.4483; neighbours 1 V at 1.74 Å
F ×1 at 0.3415 0.9504 0.7588; neighbours 1 Mg at 1.86 Å, 1 V at 1.94 Å
F ×1 at 0.1534 0.4974 0.2192; neighbours 1 V at 1.73 Å
F ×1 at 0.2878 0.0464 0.5183; neighbours 1 V at 1.73 Å
F ×1 at 0.3965 0.5454 0.9073; neighbours 1 Mg at 1.86 Å, 1 V at 1.95 Å
F ×1 at 0.9937 0.8105 0.3223; neighbours 2 V at 1.89–1.96 Å
F ×1 at 0.8808 0.3008 0.3235; neighbours 2 V at 1.80–2.17 Å
F ×1 at 0.0386 0.2083 0.6436; neighbours 2 V at 1.85–2.14 Å
F ×1 at 0.6233 0.4349 0.1471; neighbours 1 V at 1.77 Å
F ×1 at 0.7670 0.9859 0.4510; neighbours 1 V at 1.72 Å
F ×1 at 0.9238 0.5489 0.7562; neighbours 1 Mg at 1.88 Å, 1 V at 1.91 Å
F ×1 at 0.5680 0.9656 0.2229; neighbours 1 V at 1.72 Å
F ×1 at 0.7224 0.4596 0.5159; neighbours 1 V at 1.69 Å
F ×1 at 0.0105 0.9528 0.9092; neighbours 1 Mg at 1.89 Å, 1 V at 1.92 Å
F ×1 at 0.2047 0.2844 0.0301; neighbours 2 V at 1.86–1.98 Å
F ×1 at 0.3983 0.2123 0.3466; neighbours 2 V at 1.87–1.98 Å
Volume 412.5 Å³ per formula unit, formation energy -2.784 eV/atom

---

### Er2Nb2S7O30
Space group P2_1 (No. 4), 82 atoms in the conventional cell
Cell: a = 6.958 Å, b = 12.525 Å, c = 12.719 Å, β = 90.84 °
Er ×2 at 0.3974 0.2998 0.5646; neighbours 8 O at 2.27–2.54 Å
Er ×2 at 0.4153 0.6940 0.9535; neighbours 8 O at 2.27–2.42 Å
Nb ×2 at 0.0156 0.1393 0.3884; neighbours 6 O at 1.73–2.16 Å
Nb ×2 at 0.0317 0.8587 0.1139; neighbours 6 O at 1.73–2.12 Å
S ×2 at 0.6544 0.9975 0.2394; neighbours 4 O at 1.45–1.47 Å
S ×2 at 0.1050 0.1283 0.1276; neighbours 4 O at 1.44–1.49 Å
S ×2 at 0.1190 0.8780 0.3735; neighbours 4 O at 1.44–1.49 Å
S ×2 at 0.6814 0.3154 0.3107; neighbours 4 O at 1.43–1.50 Å
S ×2 at 0.7083 0.6718 0.1808; neighbours 4 O at 1.42–1.57 Å
S ×2 at 0.3153 0.5628 0.4327; neighbours 4 O at 1.42–1.57 Å
S ×2 at 0.2893 0.4365 0.0698; neighbours 4 O at 1.43–1.50 Å
O ×2 at 0.1969 0.2088 0.4522; neighbours 1 Nb at 1.73 Å, 1 Er at 2.29 Å
O ×2 at 0.2223 0.8028 0.0477; neighbours 1 Nb at 1.73 Å, 1 Er at 2.27 Å
O ×2 at 0.5407 0.9289 0.3063; neighbours 1 S at 1.45 Å, 1 Er at 2.34 Å
O ×2 at 0.5339 0.0628 0.1701; neighbours 1 S at 1.46 Å, 1 Er at 2.30 Å
O ×2 at 0.7771 0.0679 0.3042; neighbours 1 S at 1.47 Å, 1 Nb at 2.16 Å
O ×2 at 0.7799 0.9310 0.1740; neighbours 1 S at 1.47 Å, 1 Nb at 2.12 Å
O ×2 at 0.9152 0.1606 0.0941; neighbours 1 S at 1.44 Å, 1 Er at 2.41 Å
O ×2 at 0.9290 0.8467 0.4033; neighbours 1 S at 1.44 Å, 1 Er at 2.39 Å
O ×2 at 0.2567 0.1831 0.0726; neighbours 1 S at 1.45 Å, 1 Er at 2.31 Å
O ×2 at 0.2711 0.8239 0.4306; neighbours 1 S at 1.44 Å, 1 Er at 2.33 Å
O ×2 at 0.1329 0.1500 0.2419; neighbours 1 S at 1.49 Å, 1 Nb at 2.05 Å
O ×2 at 0.1472 0.8571 0.2593; neighbours 1 S at 1.49 Å, 1 Nb at 2.01 Å
O ×2 at 0.8552 0.4950 0.6099; neighbours 1 S at 1.49 Å, 1 Nb at 2.02 Å
O ×2 at 0.8690 0.5117 0.8894; neighbours 1 S at 1.49 Å, 1 Nb at 2.04 Å
O ×2 at 0.5262 0.2851 0.3798; neighbours 1 S at 1.45 Å, 1 Er at 2.54 Å
O ×2 at 0.5509 0.7135 0.1155; neighbours 1 S at 1.46 Å, 1 Er at 2.27 Å
O ×2 at 0.4733 0.6328 0.4641; neighbours 1 S at 1.46 Å, 1 Er at 2.31 Å
O ×2 at 0.4528 0.3723 0.0380; neighbours 1 S at 1.45 Å, 1 Er at 2.42 Å
O ×2 at 0.6524 0.2855 0.2028; neighbours 1 S at 1.43 Å, 1 Er at 2.34 Å
O ×2 at 0.6872 0.7086 0.2889; neighbours 1 S at 1.46 Å, 1 Er at 2.27 Å
O ×2 at 0.3448 0.4561 0.4760; neighbours 1 S at 1.46 Å, 1 Er at 2.29 Å
O ×2 at 0.3099 0.5481 0.0479; neighbours 1 S at 1.43 Å, 1 Er at 2.31 Å
O ×2 at 0.6713 0.4341 0.3269; neighbours 1 S at 1.50 Å
O ×2 at 0.7434 0.5608 0.1688; neighbours 1 S at 1.42 Å
O ×2 at 0.2641 0.5666 0.3243; neighbours 1 S at 1.42 Å
O ×2 at 0.2982 0.4126 0.1856; neighbours 1 S at 1.50 Å
O ×2 at 0.8712 0.2782 0.3497; neighbours 1 S at 1.48 Å, 1 Nb at 2.06 Å
O ×2 at 0.8920 0.7300 0.1392; neighbours 1 S at 1.57 Å, 1 Nb at 1.91 Å
O ×2 at 0.1367 0.6081 0.4930; neighbours 1 S at 1.57 Å, 1 Nb at 1.90 Å
O ×2 at 0.1051 0.3953 0.0276; neighbours 1 S at 1.47 Å, 1 Nb at 2.08 Å
Volume 554.1 Å³ per formula unit, formation energy -1.972 eV/atom

---

### NiBiO3
Space group R3 (No. 146), 30 atoms in the conventional cell
Cell: a = 5.457 Å, c = 13.173 Å
Ni ×3 at 0.3333 0.6667 0.1716; neighbours 6 O at 1.90 Å
Ni ×3 at 0.3333 0.6667 0.6779; neighbours 6 O at 1.98–2.05 Å
Bi ×3 at 0.3333 0.6667 0.9464; neighbours 6 O at 2.32–2.42 Å
Bi ×3 at 0.3333 0.6667 0.4488; neighbours 6 O at 2.32–2.40 Å
O ×9 at 0.9923 0.5606 0.2449; neighbours 2 Ni at 1.91–2.05 Å, 2 Bi at 2.32–2.42 Å
O ×9 at 0.1133 0.3623 0.0814; neighbours 2 Ni at 1.90–1.98 Å, 2 Bi at 2.32–2.40 Å
Volume 56.6 Å³ per formula unit, formation energy -1.074 eV/atom

---

Crystal structure (±0.03 eV/atom)

### Pb2GeS4
Space group P2_1/c (No. 14), 28 atoms in the conventional cell
Cell: a = 7.983 Å, b = 8.978 Å, c = 10.758 Å, β = 114.00 °
Ge ×4 at 0.2846 0.8109 0.4945; neighbours 4 S at 2.19–2.22 Å
Pb ×4 at 0.5879 0.5595 0.3471; neighbours 6 S at 2.77–3.32 Å
Pb ×4 at 0.0351 0.3190 0.8377; neighbours 7 S at 2.79–3.39 Å
S ×4 at 0.4454 0.2034 0.8988; neighbours 1 Ge at 2.21 Å, 4 Pb at 2.77–3.32 Å
S ×4 at 0.7698 0.0857 0.7038; neighbours 1 Ge at 2.20 Å, 3 Pb at 2.83–2.99 Å
S ×4 at 0.7554 0.0170 0.3713; neighbours 1 Ge at 2.22 Å, 3 Pb at 2.82–3.39 Å
S ×4 at 0.0818 0.8695 0.9410; neighbours 1 Ge at 2.19 Å, 3 Pb at 2.79–3.35 Å
Volume 176.1 Å³ per formula unit, formation energy -0.490 eV/atom